## Relaxed crystal structure (computed, machine-learned potential, ±0.03 eV/atom)

### GdI3O11
Space group P-1 (No. 2), 30 atoms in the conventional cell
Cell: a = 7.108 Å, b = 7.423 Å, c = 10.523 Å, α = 94.53 °, β = 105.72 °, γ = 112.68 °
Gd ×2 at 0.1121 0.9298 0.2925; neighbours 8 O at 2.33–2.64 Å
I ×2 at 0.7201 0.1341 0.3319; neighbours 3 O at 1.79–1.82 Å
I ×2 at 0.3209 0.3684 0.5853; neighbours 3 O at 1.80–1.82 Å
I ×2 at 0.2647 0.2401 0.0425; neighbours 3 O at 1.79–1.82 Å
O ×2 at 0.7690 0.2676 0.0668
O ×2 at 0.6984 0.0391 0.4812; neighbours 1 I at 1.79 Å, 1 Gd at 2.34 Å
O ×2 at 0.0775 0.1320 0.1330; neighbours 1 I at 1.82 Å, 1 Gd at 2.36 Å
O ×2 at 0.6075 0.3873 0.4558; neighbours 1 I at 1.81 Å
O ×2 at 0.4347 0.0398 0.2380; neighbours 1 I at 1.81 Å, 1 Gd at 2.37 Å
O ×2 at 0.0893 0.3006 0.9116; neighbours 1 I at 1.80 Å, 1 Gd at 2.33 Å
O ×2 at 0.1379 0.2197 0.4193; neighbours 1 I at 1.82 Å, 1 Gd at 2.36 Å
O ×2 at 0.2365 0.0654 0.7484; neighbours 1 I at 1.82 Å, 1 Gd at 2.41 Å
O ×2 at 0.1077 0.3620 0.6490; neighbours 1 I at 1.80 Å, 1 Gd at 2.37 Å
O ×2 at 0.4388 0.4792 0.1498; neighbours 1 I at 1.79 Å
O ×2 at 0.1805 0.6050 0.2780; neighbours 1 Gd at 2.64 Å
Volume 241.2 Å³ per formula unit, formation energy -0.585 eV/atom